## Crystal structures (computed, ±0.05 eV per atom)

### LiCoPO4
Space group P6_5 (No. 170), 168 atoms in the conventional cell
Cell: a = 9.917 Å, c = 22.653 Å
Li ×6 at 0.9573 0.9873 0.6439
Li ×6 at 0.5580 0.4865 0.0855
Li ×6 at 0.4934 0.4423 0.4203
Li ×6 at 0.4520 0.4860 0.7377
Co ×6 at 0.8462 0.6947 0.8434
Co ×6 at 0.8966 0.6701 0.1711
Co ×6 at 0.7739 0.6141 0.5441
Co ×6 at 0.6994 0.3573 0.9883
P ×6 at 0.8834 0.6933 0.9736
P ×6 at 0.7745 0.6553 0.6797
P ×6 at 0.8717 0.6333 0.3069
P ×6 at 0.6847 0.3409 0.1765
O ×6 at 0.7356 0.7031 0.9615
O ×6 at 0.0096 0.8523 0.9980
O ×6 at 0.6733 0.6786 0.7252
O ×6 at 0.9329 0.8037 0.6710
O ×6 at 0.9849 0.7852 0.3389
O ×6 at 0.7215 0.6373 0.2929
O ×6 at 0.6791 0.6064 0.6217
O ×6 at 0.9379 0.6585 0.9150
O ×6 at 0.9431 0.6200 0.2488
O ×6 at 0.6528 0.4940 0.8413
O ×6 at 0.7002 0.4856 0.1446
O ×6 at 0.8579 0.5644 0.0176
O ×6 at 0.6387 0.4483 0.4838
O ×6 at 0.8008 0.5221 0.6996
O ×6 at 0.8414 0.4964 0.3473
O ×6 at 0.6267 0.3468 0.2397
Volume 80.4 Å³ per formula unit, formation energy -15.85 eV per formula unit

### Na10Sc4Nb4Si9S3O48
Space group P1 (No. 1), 234 atoms in the conventional cell
Cell: a = 8.914 Å, b = 15.426 Å, c = 22.187 Å, α = 88.52 °, β = 89.98 °, γ = 89.79 °
Na: neighbours 5 to 8 O at 2.24–3.04 Å
Sc: neighbours 6 O at 1.95–2.33 Å
Nb: neighbours 6 O at 1.84–2.29 Å
Si: neighbours 4 O at 1.57–1.72 Å
S: neighbours 4 O at 1.44–1.49 Å
O: neighbours 0 to 1 S at 1.44–1.49 Å, 0 to 1 Sc at 1.95–2.33 Å, 0 to 1 Si at 1.57–1.72 Å, 0 to 3 Na at 2.24–3.04 Å, 0 to 1 Nb at 1.84–2.29 Å
Volume 1016.6 Å³ per formula unit, formation energy -217.01 eV per formula unit

### VS2
Space group Fd-3m (No. 227), 48 atoms in the conventional cell, origin choice 2
Cell: a = 9.285 Å
V ×16 at 0.7500 0.2500 0.5000
S ×32 at 0.2533 0.2533 0.2533
Volume 50.0 Å³ per formula unit, formation energy -2.68 eV per formula unit

### YSnO3
Space group Cm (No. 8), 10 atoms in the conventional cell
Cell: a = 10.898 Å, b = 4.217 Å, c = 3.591 Å, β = 96.80 °
Y ×2 at 0.3435 0.0000 0.9800
Sn ×2 at 0.5365 0.5000 0.5219
O ×2 at 0.4893 0.0000 0.5373
O ×2 at 0.7188 0.5000 0.4323
O ×2 at 0.4130 0.5000 0.0284
Volume 81.9 Å³ per formula unit, formation energy -12.84 eV per formula unit

### LaYAl2
Space group Amm2 (No. 38), 8 atoms in the conventional cell
Cell: a = 3.445 Å, b = 7.017 Å, c = 8.319 Å
La ×2 at 0.0000 0.5000 0.0934
Y ×2 at 0.0000 0.0000 0.1515
Al ×4 at 0.5000 0.8020 0.8773
Volume 100.5 Å³ per formula unit, formation energy -1.63 eV per formula unit

### CsRb2SiF7
Space group P4/mbm (No. 127), 22 atoms in the conventional cell
Cell: a = 7.966 Å, c = 5.808 Å
Cs ×2 at 0.5000 0.5000 0.0000
Rb ×4 at 0.1937 0.6937 0.5000
Si ×2 at 0.0000 0.5000 0.0000
F ×8 at 0.3946 0.8946 0.7926
F ×2 at 0.0000 0.0000 0.5000
F ×4 at 0.8509 0.3509 0.0000
Volume 184.3 Å³ per formula unit, formation energy -36.98 eV per formula unit